# Crystal structures (computed, from a machine-learned potential, ±5 kJ/mol per atom)

Ba8Fe3N8
Space group C2/m (No. 12), 38 atoms in the conventional cell
Cell: a = 19.527 Å, b = 5.664 Å, c = 7.782 Å, β = 105.70 °
Ba ×4 at 0.0286 0.0000 0.2643; neighbours 5 N at 2.78–3.01 Å
Ba ×4 at 0.3327 0.0000 0.5336; neighbours 5 N at 2.77–2.90 Å
Ba ×4 at 0.4034 0.0000 0.0344; neighbours 5 N at 2.60–3.18 Å
Ba ×4 at 0.2989 0.5000 0.1952; neighbours 5 N at 2.76–2.91 Å
Fe ×2 at 0.0000 0.5000 0.5000; neighbours 2 N at 1.85 Å
Fe ×4 at 0.1871 0.0000 0.2042; neighbours 3 N at 1.73–1.76 Å
N ×4 at 0.1105 0.0000 0.0217; neighbours 1 Fe at 1.76 Å, 5 Ba at 2.76–3.01 Å
N ×4 at 0.1783 0.0000 0.4198; neighbours 1 Fe at 1.73 Å, 5 Ba at 2.84–2.91 Å
N ×4 at 0.2720 0.0000 0.1683; neighbours 1 Fe at 1.75 Å, 5 Ba at 2.77–3.02 Å
N ×4 at 0.0229 0.5000 0.2840; neighbours 1 Fe at 1.85 Å, 5 Ba at 2.60–3.18 Å
Volume 414.3 Å³ per formula unit, formation energy -1025 kJ/mol

---

NaNiPO11
Space group P1 (No. 1), 28 atoms in the conventional cell
Cell: a = 6.971 Å, b = 8.015 Å, c = 8.729 Å, α = 109.46 °, β = 95.75 °, γ = 106.76 °
Na ×1 at 0.3761 0.0251 0.8662; neighbours 7 O at 2.18–2.91 Å
Na ×1 at 0.1314 0.5176 0.4472; neighbours 5 O at 2.36–2.57 Å
Ni ×1 at 0.5631 0.4432 0.5222; neighbours 4 O at 1.98–2.01 Å
Ni ×1 at 0.6745 0.5639 0.9619; neighbours 5 O at 1.94–2.11 Å
P ×1 at 0.3981 0.5821 0.7584; neighbours 4 O at 1.50–1.61 Å
P ×1 at 0.6404 0.4910 0.2589; neighbours 4 O at 1.50–1.62 Å
O ×1 at 0.3058 0.3936 0.6041; neighbours 1 P at 1.56 Å, 1 Ni at 1.98 Å, 1 Na at 2.37 Å
O ×1 at 0.6386 0.6231 0.7569; neighbours 1 P at 1.61 Å, 2 Ni at 1.98–2.01 Å
O ×1 at 0.4671 0.5234 0.3464; neighbours 1 P at 1.53 Å, 1 Ni at 1.98 Å, 1 Na at 2.57 Å
O ×1 at 0.5232 0.3063 0.0916; neighbours 1 O at 1.49 Å, 1 P at 1.62 Å, 1 Na at 2.30 Å
O ×1 at 0.7602 0.6410 0.2036; neighbours 1 P at 1.50 Å, 1 Ni at 1.96 Å
O ×1 at 0.7721 0.4429 0.3800; neighbours 1 P at 1.55 Å, 1 Ni at 2.01 Å, 1 Na at 2.36 Å
O ×1 at 0.3179 0.7265 0.7289; neighbours 1 P at 1.50 Å, 2 Na at 2.18–2.43 Å
O ×1 at 0.3912 0.5672 0.9274; neighbours 1 P at 1.52 Å, 1 Ni at 1.98 Å
O ×1 at 0.6147 0.1683 0.5736; neighbours 1 O at 1.20 Å
O ×1 at 0.6274 0.3089 0.9505; neighbours 1 O at 1.49 Å, 1 Ni at 1.94 Å, 1 Na at 2.26 Å
O ×1 at 0.4784 0.0291 0.5614; neighbours 1 O at 1.20 Å, 1 Na at 2.83 Å
O ×1 at 0.9740 0.5754 0.9300; neighbours 1 O at 1.21 Å, 1 Ni at 2.11 Å
O ×1 at 0.0873 0.0531 0.2850; neighbours 1 O at 1.21 Å
O ×1 at 0.0378 0.9119 0.6006; neighbours 1 O at 1.20 Å, 1 Na at 2.83 Å
O ×1 at 0.0484 0.1490 0.9522; neighbours 1 O at 1.20 Å, 1 Na at 2.81 Å
O ×1 at 0.6744 0.9811 0.0946; neighbours 1 O at 1.20 Å, 1 Na at 2.91 Å
O ×1 at 0.2574 0.0823 0.2574; neighbours 1 O at 1.21 Å
O ×1 at 0.8947 0.9609 0.5726; neighbours 1 O at 1.20 Å
O ×1 at 0.6392 0.9931 0.2295; neighbours 1 O at 1.20 Å
O ×1 at 0.0638 0.2905 0.0666; neighbours 1 O at 1.20 Å
O ×1 at 0.9678 0.4488 0.8044; neighbours 1 O at 1.21 Å
O ×1 at 0.1747 0.7005 0.2682; neighbours 1 Na at 2.46 Å
Volume 214.9 Å³ per formula unit, formation energy -1160 kJ/mol